Crystal structures (computed, ±0.05 eV/atom)

LiMgIn2
Space group Pmm2 (No. 25), 4 atoms in the conventional cell
Cell: a = 3.276 Å, b = 4.935 Å, c = 5.178 Å
Li ×1 at 0.5000 0.5000 0.0558; neighbours 8 In at 3.04–3.07 Å, 2 Mg at 3.08 Å
Mg ×1 at 0.5000 0.0000 0.6985; neighbours 8 In at 3.02–3.11 Å, 2 Li at 3.08 Å, 2 Mg at 3.28 Å
In ×1 at 0.0000 0.5000 0.5575; neighbours 4 Mg at 3.05 Å, 4 Li at 3.06 Å, 4 In at 3.12–3.28 Å
In ×1 at 0.0000 0.0000 0.1882; neighbours 4 Mg at 3.02–3.11 Å, 4 Li at 3.04 Å, 4 In at 3.12–3.28 Å
Volume 83.7 Å³ per formula unit, formation energy -0.206 eV/atom

LiMgIn2
Space group F-43m (No. 216), 16 atoms in the conventional cell
Cell: a = 7.055 Å
Li ×4 at 0.0000 0.0000 0.0000; neighbours 4 In at 3.05 Å, 4 Mg at 3.05 Å
Mg ×4 at 0.2500 0.7500 0.2500; neighbours 4 Li at 3.05 Å, 10 In at 3.05–3.53 Å
In ×4 at 0.0000 0.5000 0.0000; neighbours 4 Mg at 3.05 Å, 4 In at 3.05 Å
In ×4 at 0.7500 0.2500 0.7500; neighbours 4 In at 3.05 Å, 4 Li at 3.05 Å, 6 Mg at 3.53 Å
Volume 87.8 Å³ per formula unit, formation energy -0.106 eV/atom

LiMg2In
Space group Fm-3m (No. 225), 16 atoms in the conventional cell
Cell: a = 6.884 Å
Li ×4 at 0.5000 0.5000 0.0000; neighbours 8 Mg at 2.98 Å
Mg ×8 at 0.7500 0.2500 0.7500; neighbours 4 In at 2.98 Å, 4 Li at 2.98 Å, 6 Mg at 3.44 Å
In ×4 at 0.0000 0.0000 0.5000; neighbours 8 Mg at 2.98 Å
Volume 81.5 Å³ per formula unit, formation energy -0.180 eV/atom

LiMgInMo3O12
Space group P-1 (No. 2), 36 atoms in the conventional cell
Cell: a = 6.959 Å, b = 8.419 Å, c = 9.710 Å, α = 96.20 °, β = 106.58 °, γ = 101.57 °
Li ×2 at 0.4587 0.8923 0.1998; neighbours 5 O at 1.93–2.15 Å
Mg ×2 at 0.0402 0.6936 0.9943; neighbours 6 O at 2.04–2.18 Å
In ×2 at 0.7455 0.6987 0.4034; neighbours 6 O at 2.08–2.16 Å
Mo ×2 at 0.5171 0.2999 0.1173; neighbours 4 O at 1.73–1.79 Å
Mo ×2 at 0.9945 0.0065 0.7482; neighbours 4 O at 1.73–1.79 Å
Mo ×2 at 0.1986 0.6017 0.3355; neighbours 4 O at 1.74–1.78 Å
O ×2 at 0.1608 0.0931 0.4278; neighbours 1 Mo at 1.75 Å, 1 In at 2.12 Å
O ×2 at 0.9455 0.4751 0.8504; neighbours 1 Mo at 1.77 Å, 2 Mg at 2.05–2.18 Å
O ×2 at 0.5584 0.2660 0.6455; neighbours 1 Mo at 1.78 Å, 1 In at 2.12 Å, 1 Li at 2.12 Å
O ×2 at 0.2639 0.3126 0.0312; neighbours 1 Mo at 1.75 Å, 1 Mg at 2.05 Å
O ×2 at 0.1385 0.8612 0.1828; neighbours 1 Mo at 1.78 Å, 1 Mg at 2.04 Å, 1 Li at 2.15 Å
O ×2 at 0.5038 0.1249 0.1961; neighbours 1 Mo at 1.73 Å, 1 Li at 1.93 Å
O ×2 at 0.2343 0.1254 0.7400; neighbours 1 Mo at 1.79 Å, 1 Li at 2.09 Å, 1 In at 2.15 Å
O ×2 at 0.3513 0.7187 0.0146; neighbours 1 Mo at 1.78 Å, 1 Li at 2.04 Å, 1 Mg at 2.08 Å
O ×2 at 0.9564 0.1387 0.1419; neighbours 1 Mo at 1.73 Å, 1 Mg at 2.04 Å
O ×2 at 0.6507 0.4773 0.2571; neighbours 1 Mo at 1.79 Å, 1 In at 2.08 Å
O ×2 at 0.0605 0.7016 0.4286; neighbours 1 Mo at 1.76 Å, 1 In at 2.13 Å
O ×2 at 0.7475 0.5648 0.5813; neighbours 1 Mo at 1.74 Å, 1 In at 2.16 Å
Volume 262.9 Å³ per formula unit, formation energy -2.180 eV/atom

LiMo6InTe6
Space group P-6 (No. 174), 14 atoms in the conventional cell
Cell: a = 9.156 Å, c = 4.582 Å
Li ×1 at 0.0000 0.0000 0.0000
In ×1 at 0.6667 0.3333 0.5000; neighbours 6 Te at 3.36 Å
Te ×3 at 0.9475 0.3597 0.0000; neighbours 4 Mo at 2.79–2.86 Å, 2 In at 3.36 Å
Te ×3 at 0.7234 0.9720 0.5000; neighbours 4 Mo at 2.82–2.87 Å
Mo ×3 at 0.2946 0.4834 0.0000; neighbours 8 Mo at 2.65–3.82 Å, 4 Te at 2.79–2.87 Å
Mo ×3 at 0.3730 0.8497 0.5000; neighbours 8 Mo at 2.65–3.82 Å, 4 Te at 2.82–2.86 Å
Volume 332.7 Å³ per formula unit, formation energy -0.341 eV/atom

LiInN
Space group P-6m2 (No. 187), 3 atoms in the conventional cell
Cell: a = 3.579 Å, c = 4.130 Å
Li ×1 at 0.6667 0.3333 0.0000; neighbours 3 N at 2.07 Å
In ×1 at 0.3333 0.6667 0.5000; neighbours 2 N at 2.06 Å
N ×1 at 0.3333 0.6667 0.0000; neighbours 2 In at 2.06 Å, 3 Li at 2.07 Å
Volume 45.8 Å³ per formula unit, formation energy 0.222 eV/atom

LiInN
Space group P2_1/c (No. 14), 12 atoms in the conventional cell
Cell: a = 3.307 Å, b = 8.660 Å, c = 6.102 Å, β = 116.06 °
Li ×4 at 0.3503 0.4159 0.0990; neighbours 3 N at 2.10–2.14 Å
In ×4 at 0.9590 0.3606 0.6167; neighbours 3 N at 2.18–2.24 Å, 1 In at 2.88 Å
N ×4 at 0.6840 0.1579 0.3859; neighbours 3 Li at 2.10–2.14 Å, 3 In at 2.18–2.24 Å
Volume 39.3 Å³ per formula unit, formation energy -0.214 eV/atom

LiNdIn2
Space group Fm-3m (No. 225), 16 atoms in the conventional cell
Cell: a = 7.279 Å
Li ×4 at 0.0000 0.0000 0.0000; neighbours 8 In at 3.15 Å, 6 Nd at 3.64 Å
Nd ×4 at 0.5000 0.0000 0.0000; neighbours 8 In at 3.15 Å, 6 Li at 3.64 Å
In ×8 at 0.2500 0.7500 0.2500; neighbours 4 Nd at 3.15 Å, 4 Li at 3.15 Å
Volume 96.4 Å³ per formula unit, formation energy -0.447 eV/atom

Crystal structures (±5 kJ/mol per atom)

### Li5InO4
Space group Pmmn (No. 59), 20 atoms in the conventional cell, origin choice 2
Cell: a = 6.492 Å, b = 6.867 Å, c = 4.710 Å
Li ×8 at 0.5085 0.5585 0.2465; neighbours 4 O at 1.88–2.36 Å
Li ×2 at 0.2500 0.7500 0.7624; neighbours 4 O at 1.90–2.03 Å
In ×2 at 0.7500 0.7500 0.7677; neighbours 4 O at 2.02–2.05 Å
O ×4 at 0.7500 0.4997 0.0060; neighbours 5 Li at 1.98–2.10 Å, 1 In at 2.05 Å
O ×4 at 0.4906 0.7500 0.5316; neighbours 5 Li at 1.88–2.36 Å, 1 In at 2.02 Å
Volume 105.0 Å³ per formula unit, formation energy -1904 kJ/mol

### Li2InP2O8
Space group P2_1/c (No. 14), 26 atoms in the conventional cell
Cell: a = 4.927 Å, b = 8.360 Å, c = 8.209 Å, β = 117.47 °
Li ×4 at 0.5792 0.3490 0.1853; neighbours 5 O at 1.96–2.36 Å
In ×2 at 0.5000 0.0000 0.0000; neighbours 6 O at 2.12–2.15 Å
P ×4 at 0.8234 0.6420 0.2212; neighbours 4 O at 1.52–1.57 Å
O ×4 at 0.6647 0.8040 0.1846; neighbours 1 P at 1.52 Å, 1 Li at 1.98 Å, 1 In at 2.12 Å
O ×4 at 0.1710 0.6642 0.3105; neighbours 1 P at 1.53 Å, 1 Li at 1.97 Å, 1 In at 2.15 Å
O ×4 at 0.7271 0.5476 0.0377; neighbours 1 P at 1.57 Å, 2 Li at 1.96–2.36 Å
O ×4 at 0.7359 0.5388 0.3425; neighbours 1 P at 1.52 Å, 1 Li at 1.96 Å, 1 In at 2.12 Å
Volume 150.0 Å³ per formula unit, formation energy -2869 kJ/mol

### Li4ScIn3Si8O24
Space group P2 (No. 3), 40 atoms in the conventional cell
Cell: a = 5.356 Å, b = 9.023 Å, c = 9.335 Å, β = 102.12 °
Li ×1 at 0.0000 0.7415 0.5000; neighbours 4 O at 2.00–2.03 Å
Li ×1 at 0.5000 0.2442 0.0000; neighbours 4 O at 1.99–2.03 Å
Li ×1 at 0.5000 0.2571 0.5000; neighbours 4 O at 2.02 Å
Li ×1 at 0.0000 0.7557 0.0000; neighbours 4 O at 2.00–2.04 Å
Sc ×1 at 0.0000 0.3918 0.5000; neighbours 6 O at 2.01–2.21 Å
In ×1 at 0.5000 0.8926 0.0000; neighbours 6 O at 2.07–2.24 Å
In ×1 at 0.5000 0.6057 0.5000; neighbours 6 O at 2.07–2.24 Å
In ×1 at 0.0000 0.1079 0.0000; neighbours 6 O at 2.07–2.23 Å
Si ×2 at 0.7727 0.0861 0.3026; neighbours 4 O at 1.60–1.64 Å
Si ×2 at 0.2725 0.5852 0.8015; neighbours 4 O at 1.59–1.64 Å
Si ×2 at 0.7279 0.9146 0.6977; neighbours 4 O at 1.59–1.64 Å
Si ×2 at 0.2264 0.4150 0.1981; neighbours 4 O at 1.59–1.64 Å
O ×2 at 0.7094 0.0840 0.1229; neighbours 1 Si at 1.64 Å, 1 Li at 2.03 Å, 2 In at 2.13–2.24 Å
O ×2 at 0.2079 0.5797 0.6220; neighbours 1 Si at 1.64 Å, 1 Li at 2.03 Å, 1 In at 2.13 Å, 1 Sc at 2.21 Å
O ×2 at 0.7903 0.9173 0.8775; neighbours 1 Si at 1.64 Å, 1 Li at 2.04 Å, 2 In at 2.13–2.23 Å
O ×2 at 0.2846 0.4161 0.3777; neighbours 1 Si at 1.64 Å, 1 Li at 2.03 Å, 1 Sc at 2.10 Å, 1 In at 2.24 Å
O ×2 at 0.7660 0.2460 0.3752; neighbours 1 Si at 1.60 Å, 1 Sc at 2.01 Å, 1 Li at 2.02 Å
O ×2 at 0.2537 0.7450 0.8712; neighbours 1 Si at 1.59 Å, 1 Li at 2.00 Å, 1 In at 2.07 Å
O ×2 at 0.7441 0.7549 0.6274; neighbours 1 Si at 1.59 Å, 1 Li at 2.00 Å, 1 In at 2.07 Å
O ×2 at 0.2473 0.2556 0.1279; neighbours 1 Si at 1.59 Å, 1 Li at 1.99 Å, 1 In at 2.07 Å
O ×2 at 0.0592 0.0182 0.3546; neighbours 2 Si at 1.63 Å
O ×2 at 0.5623 0.5211 0.8536; neighbours 2 Si at 1.63 Å
O ×2 at 0.4413 0.9831 0.6449; neighbours 2 Si at 1.63 Å
O ×2 at 0.9374 0.4798 0.1443; neighbours 2 Si at 1.63 Å
Volume 441.1 Å³ per formula unit, formation energy -11270 kJ/mol

### LiInSiO4
Space group Pnma (No. 62), 28 atoms in the conventional cell
Cell: a = 10.438 Å, b = 6.027 Å, c = 4.819 Å
Li ×4 at 0.5000 0.0000 0.0000; neighbours 6 O at 2.14–2.17 Å
In ×4 at 0.2248 0.7500 0.0222; neighbours 6 O at 2.09–2.22 Å
Si ×4 at 0.4119 0.7500 0.5773; neighbours 4 O at 1.60–1.66 Å
O ×8 at 0.8368 0.5408 0.7704; neighbours 1 Si at 1.66 Å, 2 In at 2.12–2.22 Å, 1 Li at 2.16 Å
O ×4 at 0.5970 0.2500 0.7546; neighbours 1 Si at 1.60 Å, 1 In at 2.15 Å, 2 Li at 2.17 Å
O ×4 at 0.5546 0.7500 0.7077; neighbours 1 Si at 1.62 Å, 1 In at 2.09 Å, 2 Li at 2.14 Å
Volume 75.8 Å³ per formula unit, formation energy -1766 kJ/mol

### LiPd2In
Space group Fm-3m (No. 225), 16 atoms in the conventional cell
Cell: a = 6.209 Å
Li ×4 at 0.0000 0.0000 0.0000; neighbours 8 Pd at 2.69 Å, 6 In at 3.10 Å
In ×4 at 0.5000 0.5000 0.5000; neighbours 8 Pd at 2.69 Å, 6 Li at 3.10 Å
Pd ×8 at 0.2500 0.7500 0.7500; neighbours 4 Li at 2.69 Å, 4 In at 2.69 Å, 6 Pd at 3.10 Å
Volume 59.8 Å³ per formula unit, formation energy -252 kJ/mol

### Li2PdIn
Space group F-43m (No. 216), 16 atoms in the conventional cell
Cell: a = 6.291 Å
Li ×4 at 0.7500 0.2500 0.2500; neighbours 4 In at 2.72 Å, 4 Li at 2.72 Å, 6 Pd at 3.15 Å
Li ×4 at 0.5000 0.5000 0.5000; neighbours 4 Pd at 2.72 Å, 4 Li at 2.72 Å, 6 In at 3.15 Å
In ×4 at 0.0000 0.5000 0.5000; neighbours 10 Li at 2.72–3.15 Å, 4 Pd at 2.72 Å
Pd ×4 at 0.7500 0.2500 0.7500; neighbours 4 In at 2.72 Å, 10 Li at 2.72–3.15 Å
Volume 62.2 Å³ per formula unit, formation energy -193 kJ/mol